## Relaxed crystal structure (computed, ±5 kJ/mol per atom)

NaCdAs
Space group Pnma (No. 62), 12 atoms in the conventional cell
Cell: a = 7.493 Å, b = 4.434 Å, c = 8.006 Å
Na ×4 at 0.5176 0.2500 0.1738; neighbours 5 As at 2.99–3.21 Å, 6 Cd at 3.25–3.43 Å, 4 Na at 3.57–3.94 Å
Cd ×4 at 0.8501 0.7500 0.0746; neighbours 4 As at 2.71–2.80 Å, 6 Na at 3.25–3.43 Å, 2 Cd at 3.38 Å
As ×4 at 0.7781 0.2500 0.8913; neighbours 4 Cd at 2.71–2.80 Å, 5 Na at 2.99–3.21 Å
Volume 66.5 Å³ per formula unit, formation energy -135 kJ/mol

---

## Relaxed crystal structures (±0.05 eV/atom)

### Mg14MnBO16
Space group Cm (No. 8), 64 atoms in the conventional cell
Cell: a = 12.003 Å, b = 11.867 Å, c = 4.193 Å, β = 90.50 °
Mg ×4; neighbours 6 O at 1.95–2.28 Å
Mg ×4; neighbours 6 O at 2.08–2.14 Å
Mg ×4; neighbours 6 O at 2.08–2.14 Å
Mg ×4; neighbours 6 O at 2.05–2.12 Å
Mg ×4; neighbours 6 O at 2.08–2.23 Å
Mg ×2; neighbours 6 O at 2.02–2.10 Å
Mg ×4; neighbours 6 O at 2.02–2.24 Å
Mg ×2; neighbours 6 O at 2.02–2.29 Å
Mn ×2; neighbours 6 O at 2.10–2.20 Å
B ×2; neighbours 3 O at 1.45–1.55 Å
O ×4; neighbours 5 Mg at 2.02–2.11 Å, 1 Mn at 2.20 Å
O ×4; neighbours 1 B at 1.55 Å, 5 Mg at 2.09–2.28 Å
O ×4; neighbours 5 Mg at 2.04–2.29 Å, 1 Mn at 2.15 Å
O ×4; neighbours 5 Mg at 1.95–2.11 Å
O ×2; neighbours 6 Mg at 2.09 Å
O ×4; neighbours 6 Mg at 2.08–2.13 Å
O ×2; neighbours 6 Mg at 2.09–2.13 Å
O ×2; neighbours 2 Mn at 2.10 Å, 4 Mg at 2.14 Å
O ×4; neighbours 6 Mg at 2.05–2.23 Å
O ×2; neighbours 1 B at 1.45 Å, 4 Mg at 2.09–2.20 Å
Volume 298.6 Å³ per formula unit, formation energy -2.883 eV/atom

---

### SbSeCl7O
Space group P2_1/c (No. 14), 80 atoms in the conventional cell
Cell: a = 13.061 Å, b = 14.194 Å, c = 11.698 Å, β = 104.34 °
Sb ×4; neighbours 1 O at 2.10 Å, 5 Cl at 2.33–2.37 Å
Sb ×4; neighbours 1 O at 2.10 Å, 5 Cl at 2.33–2.38 Å
Se ×4; neighbours 1 O at 1.68 Å, 2 Cl at 2.13 Å
Se ×4; neighbours 1 O at 1.69 Å, 2 Cl at 2.13 Å
Cl ×4; neighbours 1 Sb at 2.38 Å
Cl ×4; neighbours 1 Sb at 2.33 Å
Cl ×4; neighbours 1 Sb at 2.37 Å
Cl ×4; neighbours 1 Sb at 2.34 Å
Cl ×4; neighbours 1 Se at 2.13 Å
Cl ×4; neighbours 1 Se at 2.13 Å
Cl ×4; neighbours 1 Se at 2.13 Å
Cl ×4; neighbours 1 Sb at 2.35 Å
Cl ×4; neighbours 1 Sb at 2.34 Å
Cl ×4; neighbours 1 Sb at 2.35 Å
Cl ×4; neighbours 1 Se at 2.13 Å
Cl ×4; neighbours 1 Sb at 2.34 Å
Cl ×4; neighbours 1 Sb at 2.33 Å
Cl ×4; neighbours 1 Sb at 2.34 Å
O ×4; neighbours 1 Se at 1.69 Å, 1 Sb at 2.10 Å
O ×4; neighbours 1 Se at 1.68 Å, 1 Sb at 2.10 Å
Volume 262.6 Å³ per formula unit, formation energy -0.749 eV/atom

---

### Li4Cu3O6
Space group Cm (No. 8), 26 atoms in the conventional cell
Cell: a = 10.024 Å, b = 3.395 Å, c = 8.247 Å, β = 105.88 °
Li ×2; neighbours 4 O at 1.91–1.96 Å
Li ×2; neighbours 4 O at 1.89–2.04 Å
Li ×2; neighbours 4 O at 1.90–1.94 Å
Li ×2; neighbours 4 O at 1.87–2.04 Å
Cu ×2; neighbours 4 O at 1.80–1.85 Å
Cu ×2; neighbours 4 O at 1.81–1.85 Å
Cu ×2; neighbours 4 O at 1.91–1.95 Å
O ×2; neighbours 2 Cu at 1.82–1.93 Å, 3 Li at 1.93–2.04 Å
O ×2; neighbours 2 Cu at 1.81 Å, 2 Li at 1.90 Å
O ×2; neighbours 2 Cu at 1.80–1.91 Å, 2 Li at 1.87–1.89 Å
O ×2; neighbours 2 Cu at 1.82–1.95 Å, 3 Li at 1.95 Å
O ×2; neighbours 2 Cu at 1.85 Å, 3 Li at 1.94–2.04 Å
O ×2; neighbours 2 Cu at 1.82–1.94 Å, 3 Li at 1.92 Å
Volume 135.0 Å³ per formula unit, formation energy -1.367 eV/atom

---

### ErRh5Si3
Space group P6_3/m (No. 176), 54 atoms in the conventional cell
Cell: a = 15.410 Å, c = 3.827 Å
Er ×6; neighbours 6 Si at 3.01–3.05 Å, 12 Rh at 3.02–3.51 Å, 2 Er at 3.83 Å
Si ×6; neighbours 6 Rh at 2.38–2.50 Å, 2 Er at 3.04 Å
Si ×6; neighbours 7 Rh at 2.31–2.48 Å, 2 Er at 3.05 Å
Si ×6; neighbours 7 Rh at 2.34–2.48 Å, 2 Er at 3.01 Å
Rh ×6; neighbours 4 Si at 2.36–2.46 Å, 5 Rh at 2.74–2.83 Å, 3 Er at 3.08–3.37 Å
Rh ×6; neighbours 4 Si at 2.37–2.48 Å, 5 Rh at 2.74–2.84 Å, 3 Er at 3.02–3.37 Å
Rh ×6; neighbours 5 Si at 2.34–2.50 Å, 6 Rh at 2.76–2.84 Å, 2 Er at 3.41–3.47 Å
Rh ×6; neighbours 3 Si at 2.31–2.48 Å, 9 Rh at 2.70–3.38 Å, 1 Er at 3.51 Å
Rh ×6; neighbours 4 Si at 2.35–2.44 Å, 5 Rh at 2.70–2.87 Å, 3 Er at 3.08–3.33 Å
Volume 131.2 Å³ per formula unit, formation energy -0.965 eV/atom

---

### Sr2InVO6
Space group Fm-3m (No. 225), 40 atoms in the conventional cell
Cell: a = 7.921 Å
Sr ×8; neighbours 12 O at 2.80 Å
V ×4; neighbours 6 O at 1.86 Å
In ×4; neighbours 6 O at 2.10 Å
O ×24; neighbours 1 V at 1.86 Å, 1 In at 2.10 Å, 4 Sr at 2.80 Å
Volume 124.3 Å³ per formula unit, formation energy -2.679 eV/atom

---

### MgV5O12
Space group P1 (No. 1), 18 atoms in the conventional cell
Cell: a = 4.977 Å, b = 5.381 Å, c = 7.142 Å, α = 95.83 °, β = 90.30 °, γ = 90.43 °
Mg ×1; neighbours 6 O at 2.00–2.14 Å
V ×1; neighbours 6 O at 1.63–2.33 Å
V ×1; neighbours 6 O at 1.72–2.06 Å
V ×1; neighbours 6 O at 1.63–2.23 Å, 1 V at 2.85 Å
V ×1; neighbours 6 O at 1.64–2.11 Å
V ×1; neighbours 6 O at 1.81–2.03 Å, 1 V at 2.85 Å
O ×1; neighbours 3 V at 1.84–2.23 Å
O ×1; neighbours 2 V at 1.74–2.02 Å, 1 Mg at 2.06 Å
O ×1; neighbours 2 V at 1.63–2.11 Å
O ×1; neighbours 3 V at 1.84–2.00 Å
O ×1; neighbours 2 V at 1.73–2.04 Å, 1 Mg at 2.03 Å
O ×1; neighbours 2 V at 1.72–2.01 Å, 1 Mg at 2.00 Å
O ×1; neighbours 3 V at 1.81–2.05 Å
O ×1; neighbours 3 V at 1.92–2.17 Å, 1 Mg at 2.12 Å
O ×1; neighbours 3 V at 1.97–2.07 Å, 1 Mg at 2.00 Å
O ×1; neighbours 2 V at 1.64–2.33 Å, 1 Mg at 2.14 Å
O ×1; neighbours 3 V at 1.79–2.09 Å
O ×1; neighbours 2 V at 1.63–2.06 Å
Volume 190.3 Å³ per formula unit, formation energy -2.443 eV/atom

---

### ScCrMn
Space group Amm2 (No. 38), 24 atoms in the conventional cell
Cell: a = 8.200 Å, b = 5.044 Å, c = 8.711 Å
Sc ×4; neighbours 5 Mn at 2.91–2.96 Å, 7 Cr at 2.95–2.96 Å, 4 Sc at 3.08–3.10 Å
Sc ×4; neighbours 5 Cr at 2.93–2.96 Å, 7 Mn at 2.94 Å, 4 Sc at 3.05–3.08 Å
Mn ×2; neighbours 6 Cr at 2.46–2.58 Å, 6 Sc at 2.94–2.96 Å
Mn ×4; neighbours 4 Mn at 2.44–2.59 Å, 2 Cr at 2.50 Å, 6 Sc at 2.91–2.94 Å
Mn ×2; neighbours 4 Mn at 2.44–2.59 Å, 2 Cr at 2.51 Å, 6 Sc at 2.91–2.95 Å
Cr ×4; neighbours 4 Mn at 2.50–2.56 Å, 2 Cr at 2.57 Å, 6 Sc at 2.93–2.96 Å
Cr ×4; neighbours 2 Mn at 2.46–2.58 Å, 4 Cr at 2.49–2.57 Å, 6 Sc at 2.95–2.96 Å
Volume 45.0 Å³ per formula unit, formation energy -0.026 eV/atom

---

### CrBi
Space group P2_1/c (No. 14), 8 atoms in the conventional cell
Cell: a = 3.263 Å, b = 8.312 Å, c = 6.728 Å, β = 90.19 °
Cr ×4; neighbours 4 Cr at 2.72–3.26 Å, 6 Bi at 2.96–3.10 Å
Bi ×4; neighbours 6 Cr at 2.96–3.10 Å, 6 Bi at 3.26–3.65 Å
Volume 45.6 Å³ per formula unit, formation energy 0.485 eV/atom